Crystal structures (calculated, ±0.05 eV/atom)

YbAuAl3
Space group I4mm (No. 107), 10 atoms in the conventional cell
Cell: a = 4.143 Å, c = 11.430 Å
Yb ×2 at 0.0000 0.0000 0.0005; neighbours 12 Al at 3.17–3.55 Å, 4 Au at 3.20 Å, 4 Yb at 4.14 Å
Al ×4 at 0.5000 0.0000 0.2526; neighbours 2 Au at 2.59 Å, 6 Al at 2.66–2.93 Å, 4 Yb at 3.51–3.55 Å
Al ×2 at 0.5000 0.5000 0.1059; neighbours 1 Au at 2.49 Å, 4 Al at 2.66 Å, 4 Yb at 3.17 Å
Au ×2 at 0.0000 0.0000 0.3882; neighbours 5 Al at 2.49–2.59 Å, 4 Yb at 3.20 Å
Volume 98.1 Å³ per formula unit, formation energy -0.519 eV/atom

Os6C17SO17
Space group Pna2_1 (No. 33), 164 atoms in the conventional cell
Cell: a = 11.257 Å, b = 16.306 Å, c = 14.019 Å
Os ×4 at 0.8915 0.3707 0.1478; neighbours 3 C at 1.90–1.92 Å, 1 S at 2.45 Å
Os ×4 at 0.4436 0.4519 0.6502; neighbours 3 C at 1.88–1.92 Å, 2 Os at 2.62–2.88 Å
Os ×4 at 0.5210 0.0181 0.7378; neighbours 3 C at 1.90 Å, 1 S at 2.49 Å
Os ×4 at 0.8008 0.6088 0.1464; neighbours 3 C at 1.91–1.93 Å, 1 S at 2.48 Å
Os ×4 at 0.7388 0.4712 0.2627; neighbours 3 C at 1.91 Å, 1 Os at 2.88 Å
Os ×4 at 0.7830 0.9612 0.5601; neighbours 2 C at 1.87 Å, 1 S at 2.42 Å, 1 Os at 2.62 Å
C ×4 at 0.8336 0.0409 0.8568; neighbours 1 O at 1.15 Å, 1 Os at 1.92 Å
C ×4 at 0.9360 0.6796 0.1278; neighbours 1 O at 1.14 Å, 1 Os at 1.93 Å
C ×4 at 0.5185 0.3785 0.7391; neighbours 1 O at 1.14 Å, 1 Os at 1.92 Å
C ×4 at 0.4807 0.5969 0.0446; neighbours 1 O at 1.15 Å, 1 Os at 1.88 Å
C ×4 at 0.3783 0.6136 0.7576; neighbours 1 O at 1.15 Å, 1 Os at 1.91 Å
C ×4 at 0.7663 0.1846 0.7353; neighbours 1 O at 1.14 Å, 1 Os at 1.91 Å
C ×4 at 0.8146 0.9903 0.4333; neighbours 1 O at 1.16 Å, 1 Os at 1.87 Å
C ×4 at 0.3500 0.2154 0.2327; neighbours 1 O at 1.14 Å, 1 Os at 1.90 Å
C ×4 at 0.9553 0.5879 0.3448; neighbours 1 O at 1.14 Å, 1 Os at 1.90 Å
C ×4 at 0.0616 0.4357 0.3077; neighbours 1 O at 1.14 Å, 1 Os at 1.91 Å
C ×4 at 0.1261 0.5663 0.1985; neighbours 1 O at 1.14 Å, 1 Os at 1.91 Å
C ×4 at 0.3464 0.1968 0.0436; neighbours 1 O at 1.14 Å, 1 Os at 1.90 Å
C ×4 at 0.5724 0.5257 0.6560; neighbours 1 O at 1.14 Å, 1 Os at 1.89 Å
C ×4 at 0.8140 0.4169 0.3685; neighbours 1 O at 1.14 Å, 1 Os at 1.92 Å
C ×4 at 0.9462 0.6636 0.6346; neighbours 1 O at 1.14 Å, 1 Os at 1.92 Å
C ×4 at 0.7740 0.1604 0.5386; neighbours 1 O at 1.14 Å, 1 Os at 1.92 Å
C ×4 at 0.3885 0.6255 0.5402; neighbours 1 O at 1.15 Å, 1 Os at 1.87 Å
S ×4 at 0.4229 0.9975 0.0673; neighbours 4 Os at 2.42–2.49 Å
O ×4 at 0.7125 0.9038 0.1732; neighbours 1 C at 1.14 Å
O ×4 at 0.9395 0.6304 0.4084; neighbours 1 C at 1.14 Å
O ×4 at 0.3203 0.2673 0.2820; neighbours 1 C at 1.14 Å
O ×4 at 0.3507 0.1144 0.4354; neighbours 1 C at 1.14 Å
O ×4 at 0.6247 0.5769 0.4185; neighbours 1 C at 1.15 Å
O ×4 at 0.4352 0.6666 0.2894; neighbours 1 C at 1.14 Å
O ×4 at 0.3905 0.8883 0.8540; neighbours 1 C at 1.14 Å
O ×4 at 0.6490 0.5717 0.6562; neighbours 1 C at 1.14 Å
O ×4 at 0.9865 0.2768 0.6140; neighbours 1 C at 1.14 Å
O ×4 at 0.6629 0.5069 0.8553; neighbours 1 C at 1.16 Å
O ×4 at 0.6961 0.7330 0.2858; neighbours 1 C at 1.14 Å
O ×4 at 0.0664 0.1249 0.4798; neighbours 1 C at 1.15 Å
O ×4 at 0.8117 0.1948 0.4747; neighbours 1 C at 1.14 Å
O ×4 at 0.8487 0.6815 0.6271; neighbours 1 C at 1.14 Å
O ×4 at 0.0572 0.1678 0.2573; neighbours 1 C at 1.15 Å
O ×4 at 0.8219 0.2599 0.9828; neighbours 1 C at 1.14 Å
O ×4 at 0.0467 0.1790 0.0271; neighbours 1 C at 1.15 Å
Volume 643.3 Å³ per formula unit, formation energy -0.652 eV/atom

Mg2CrN2
Space group C2/m (No. 12), 20 atoms in the conventional cell
Cell: a = 9.843 Å, b = 4.311 Å, c = 6.123 Å, β = 113.91 °
Mg ×4 at 0.3315 0.0000 0.9139; neighbours 5 N at 2.16–2.30 Å
Mg ×4 at 0.4873 0.5000 0.7625; neighbours 4 N at 2.09–2.20 Å
Cr ×4 at 0.1452 0.5000 0.6121; neighbours 3 N at 1.87–1.95 Å
N ×4 at 0.3206 0.5000 0.8905; neighbours 1 Cr at 1.87 Å, 5 Mg at 2.09–2.27 Å
N ×4 at 0.0088 0.5000 0.2754; neighbours 2 Cr at 1.90–1.95 Å, 4 Mg at 2.17–2.30 Å
Volume 59.4 Å³ per formula unit, formation energy -0.562 eV/atom

ZnCoFe4O8
Space group R3m (No. 160), 42 atoms in the conventional cell
Cell: a = 5.926 Å, c = 14.534 Å
Zn ×3 at 0.0000 0.0000 0.0006; neighbours 6 O at 2.07–2.10 Å
Fe ×3 at 0.3333 0.6667 0.2891; neighbours 4 O at 1.90–1.93 Å
Fe ×9 at 0.3287 0.1644 0.1658; neighbours 6 O at 1.97–2.07 Å
Co ×3 at 0.3333 0.6667 0.0440; neighbours 4 O at 1.95–1.97 Å
O ×9 at 0.9866 0.4933 0.2442; neighbours 3 Fe at 1.90–2.04 Å, 1 Zn at 2.10 Å
O ×3 at 0.6667 0.3333 0.0883; neighbours 4 Fe at 1.93–2.07 Å
O ×9 at 0.6885 0.8443 0.0909; neighbours 1 Co at 1.95 Å, 2 Fe at 1.97 Å, 1 Zn at 2.07 Å
O ×3 at 0.0000 0.0000 0.2421; neighbours 1 Co at 1.97 Å, 3 Fe at 2.02 Å
Volume 147.3 Å³ per formula unit, formation energy -1.655 eV/atom

Yb3TlC
Space group R3m (No. 160), 15 atoms in the conventional cell
Cell: a = 8.479 Å, c = 11.181 Å
Yb ×9 at 0.1554 0.3108 0.2686; neighbours 1 C at 2.31 Å, 2 Tl at 3.08–3.10 Å, 8 Yb at 3.95–4.53 Å
Tl ×3 at 0.3333 0.6667 0.1232; neighbours 1 C at 2.44 Å, 6 Yb at 3.08–3.10 Å
C ×3 at 0.3333 0.6667 0.9053; neighbours 3 Yb at 2.31 Å, 1 Tl at 2.44 Å
Volume 232.0 Å³ per formula unit, formation energy 0.672 eV/atom

CaV4O8
Space group P1 (No. 1), 13 atoms in the conventional cell
Cell: a = 5.799 Å, b = 5.845 Å, c = 6.400 Å, α = 64.10 °, β = 64.15 °, γ = 60.29 °
Ca ×1 at 0.4856 0.4843 0.4992; neighbours 6 O at 2.33–2.47 Å
V ×1 at 0.4892 0.0126 0.0184; neighbours 6 O at 1.86–2.13 Å, 2 V at 2.78–2.85 Å
V ×1 at 0.0116 0.4851 0.0137; neighbours 6 O at 1.91–2.06 Å, 2 V at 2.78–2.87 Å
V ×1 at 0.5182 0.5265 0.9721; neighbours 6 O at 1.74–2.07 Å, 1 V at 2.87 Å
V ×1 at 0.9971 0.9977 0.9989; neighbours 6 O at 2.00–2.05 Å, 1 V at 2.85 Å
O ×1 at 0.7698 0.2778 0.1819; neighbours 3 V at 1.95–2.00 Å, 1 Ca at 2.36 Å
O ×1 at 0.2484 0.2113 0.8175; neighbours 3 V at 1.90–2.02 Å, 1 Ca at 2.34 Å
O ×1 at 0.2296 0.7208 0.8088; neighbours 3 V at 1.95–2.01 Å, 1 Ca at 2.42 Å
O ×1 at 0.7127 0.2378 0.8101; neighbours 3 V at 1.95–2.03 Å, 1 Ca at 2.38 Å
O ×1 at 0.2856 0.2838 0.1849; neighbours 3 V at 1.89–2.07 Å
O ×1 at 0.7270 0.7188 0.8166; neighbours 3 V at 1.74–2.13 Å
O ×1 at 0.2763 0.7703 0.1868; neighbours 3 V at 1.98–2.00 Å, 1 Ca at 2.33 Å
O ×1 at 0.7490 0.7734 0.1911; neighbours 3 V at 1.86–2.05 Å, 1 Ca at 2.47 Å
Volume 162.7 Å³ per formula unit, formation energy -2.618 eV/atom

Crystal structure (±5 kJ/mol per atom)

TiW3P4
Space group Pm (No. 6), 8 atoms in the conventional cell
Cell: a = 5.741 Å, b = 3.260 Å, c = 6.239 Å, β = 90.17 °
Ti ×1 at 0.5103 0.0000 0.6897; neighbours 6 P at 2.42–2.60 Å, 4 W at 2.87–2.99 Å, 2 Ti at 3.26 Å
P ×1 at 0.6918 0.0000 0.0725; neighbours 5 W at 2.44–2.50 Å, 1 Ti at 2.60 Å
P ×1 at 0.1909 0.0000 0.4352; neighbours 1 Ti at 2.42 Å, 5 W at 2.49–2.57 Å
P ×1 at 0.3074 0.5000 0.9297; neighbours 4 W at 2.43–2.60 Å, 2 Ti at 2.50 Å
P ×1 at 0.8137 0.5000 0.5620; neighbours 4 W at 2.43–2.54 Å, 2 Ti at 2.52 Å
W ×1 at 0.0059 0.0000 0.8105; neighbours 6 P at 2.44–2.57 Å, 4 W at 2.87–3.26 Å, 2 Ti at 2.94–2.99 Å
W ×1 at 0.4886 0.5000 0.3115; neighbours 6 P at 2.43–2.60 Å, 2 Ti at 2.87 Å, 4 W at 2.95–3.26 Å
W ×1 at 0.9915 0.5000 0.1889; neighbours 6 P at 2.43–2.54 Å, 6 W at 2.87–3.26 Å
Volume 116.8 Å³ per formula unit, formation energy -467 kJ/mol